Mixtures of solids and their lowest-energy products at 0 K (computed, machine-learned potential)

TbN + AlN: no products of lower energy found

BaBr2 + Hf: no products of lower energy found

2 TbN + 3 Hf -> 2 Tb + Hf3N2   -13 ± 14 kcal/mol
3 GeS2 + 4 Eu -> 2 Ge + 2 EuS + Eu2GeS4   -404 ± 10 kcal/mol
PbS2 + Fe -> FeS + PbS   -23 ± 3 kcal/mol

Crystal structures of Sr2TbNbO6 (±1.5 kcal/mol)

A) Pn-3, 142.0 Å³ per formula unit, energy above the lowest 0.0 kcal/mol; a = 8.283 Å; origin choice 2
   Sr (0.250, 0.250, 0.250): 12 O at 2.92 Å
   Sr (0.750, 0.750, 0.250): 12 O at 2.51–3.35 Å
   Tb (0.000, 0.000, 0.000): 6 O at 2.24 Å
   Nb (0.500, 0.500, 0.500): 6 O at 1.99 Å
   O (0.968, 0.039, 0.266): 1 Nb at 1.99 Å, 1 Tb at 2.24 Å, 4 Sr at 2.51–3.35 Å

B) Fm-3m, 145.4 Å³ per formula unit, energy above the lowest 12.6 kcal/mol; a = 8.346 Å
   Sr (0.750, 0.750, 0.750): 12 O at 2.95 Å
   Tb (0.000, 0.000, 0.000): 6 O at 2.20 Å
   Nb (0.500, 0.000, 0.000): 6 O at 1.97 Å
   O (0.736, 0.000, 0.000): 1 Nb at 1.97 Å, 1 Tb at 2.20 Å, 4 Sr at 2.95 Å

Relaxed crystal structure (±0.7 kcal/mol per atom)

### K2TbNb5O15
Space group P2_1 (No. 4), 46 atoms in the conventional cell
Cell: a = 3.911 Å, b = 12.476 Å, c = 12.543 Å, β = 90.02 °
K ×2 at 0.4825 0.1713 0.4225; neighbours 12 O at 2.77–3.47 Å
K ×2 at 0.4835 0.8417 0.0693; neighbours 12 O at 2.78–3.38 Å
Tb ×2 at 0.4788 0.0067 0.7430; neighbours 12 O at 2.36–3.10 Å
Nb ×2 at 0.9430 0.0075 0.2444; neighbours 6 O at 1.81–2.13 Å
Nb ×2 at 0.9840 0.0794 0.9599; neighbours 6 O at 1.87–2.06 Å
Nb ×2 at 0.9912 0.9308 0.5353; neighbours 6 O at 1.85–2.13 Å
Nb ×2 at 0.9730 0.7953 0.8272; neighbours 6 O at 1.85–2.08 Å
Nb ×2 at 0.9892 0.2195 0.6737; neighbours 6 O at 1.83–2.12 Å
O ×2 at 0.5006 0.0746 0.9321; neighbours 2 Nb at 1.92–2.05 Å, 1 Tb at 2.52 Å, 2 K at 3.33–3.38 Å
O ×2 at 0.5041 0.9185 0.5620; neighbours 2 Nb at 1.94–2.04 Å, 1 Tb at 2.52 Å, 1 K at 3.09 Å
O ×2 at 0.5018 0.8026 0.8215; neighbours 2 Nb at 1.85–2.07 Å, 1 Tb at 2.73 Å, 2 K at 3.15–3.47 Å
O ×2 at 0.4995 0.1872 0.6799; neighbours 2 Nb at 1.96–2.04 Å, 1 Tb at 2.39 Å, 1 K at 3.24 Å
O ×2 at 0.9955 0.7124 0.9709; neighbours 2 Nb at 1.87–2.08 Å, 2 K at 2.79–2.85 Å
O ×2 at 0.9910 0.2831 0.5364; neighbours 2 Nb at 1.90–2.05 Å, 2 K at 2.77–2.82 Å
O ×2 at 0.4825 0.9954 0.2471; neighbours 2 Nb at 1.81–2.12 Å, 2 K at 2.94–3.11 Å
O ×2 at 0.9971 0.1053 0.7989; neighbours 2 Nb at 2.05–2.12 Å, 2 Tb at 2.36–2.47 Å
O ×2 at 0.0047 0.8844 0.6985; neighbours 2 Nb at 1.96–2.13 Å, 2 Tb at 2.47–2.62 Å
O ×2 at 0.0205 0.9242 0.9039; neighbours 2 Nb at 1.88–2.06 Å, 2 Tb at 2.89–3.10 Å, 2 K at 2.94–3.13 Å
O ×2 at 0.0160 0.0669 0.6004; neighbours 2 Nb at 1.89–2.12 Å, 2 Tb at 2.65–2.86 Å, 2 K at 3.16–3.32 Å
O ×2 at 0.9937 0.0022 0.0913; neighbours 2 Nb at 1.91–1.93 Å, 2 K at 2.78–2.84 Å
O ×2 at 0.9964 0.9951 0.4022; neighbours 2 Nb at 1.85–2.00 Å, 2 K at 2.92–2.99 Å
O ×2 at 0.0172 0.6585 0.7456; neighbours 2 Nb at 1.89–2.00 Å, 2 K at 2.88 Å
O ×2 at 0.0077 0.3379 0.7592; neighbours 2 Nb at 1.83–2.13 Å, 2 K at 2.89–2.93 Å
Volume 306.0 Å³ per formula unit, formation energy -1564 kcal/mol

Crystal structures of TbNbO4 (±7 meV/atom)

A) P4/nbm, 73.0 Å³ per formula unit, energy above the lowest 21 meV/atom
   Tb: 8 O at 2.36 Å
   Nb: 8 O at 1.88–2.66 Å
   O: 2 Nb at 1.88–2.66 Å, 2 Tb at 2.36 Å

B) P2_1/c, 74.2 Å³ per formula unit, energy above the lowest 42 meV/atom
   Tb: 8 O at 2.23–2.73 Å
   Nb: 6 O at 1.89–2.14 Å
   O: 2 Nb at 1.94–2.07 Å, 1 Tb at 2.49 Å
   O: 2 Nb at 1.89–2.14 Å, 1 Tb at 2.34 Å
   O: 1 Nb at 1.89 Å, 3 Tb at 2.29–2.73 Å
   O: 1 Nb at 2.05 Å, 3 Tb at 2.23–2.47 Å

C) C2/c, 73.7 Å³ per formula unit, energy above the lowest 0 meV/atom
   Tb: 8 O at 2.32–2.43 Å
   Nb: 6 O at 1.85–2.37 Å
   O: 1 Nb at 1.85 Å, 2 Tb at 2.32–2.38 Å
   O: 2 Nb at 1.93–2.37 Å, 2 Tb at 2.34–2.43 Å

D) I4_1/amd, 87.9 Å³ per formula unit, energy above the lowest 135 meV/atom
   Tb: 8 O at 2.29–2.53 Å
   Nb: 4 O at 1.84 Å
   O: 1 Nb at 1.84 Å, 2 Tb at 2.29–2.53 Å

Crystal structures of BaSrTbNbO6 (±1.5 kcal/mol)

1) F-43m, 148.2 Å³ per formula unit, energy above the lowest 6.8 kcal/mol
   Ba: 12 O at 2.97 Å
   Sr: 12 O at 2.97 Å
   Tb: 6 O at 2.22 Å
   Nb: 6 O at 1.98 Å
   O: 1 Nb at 1.98 Å, 1 Tb at 2.22 Å, 2 Sr at 2.97 Å, 2 Ba at 2.97 Å
2) P222, 145.9 Å³ per formula unit, energy above the lowest 0.0 kcal/mol
   Ba: 12 O at 2.71–3.37 Å
   Sr: 8 to 12 O at 2.53–3.33 Å
   Tb: 6 O at 2.23–2.26 Å
   Nb: 6 O at 1.97–2.00 Å
   O: 1 Nb at 1.97–2.00 Å, 1 Tb at 2.23–2.26 Å, 1 to 3 Sr at 2.53–3.33 Å, 1 to 3 Ba at 2.71–3.37 Å